# Na2O with oxides of the 5d metals (calculated, ±0.1 eV)

element  reaction               energy per formula unit of product (eV)
Re       ReO2 + Na2O = Na2ReO3  -1.71
Ir       IrO2 + Na2O = Na2IrO3  -1.29
Pt       PtO2 + Na2O = Na2PtO3  -2.06